## Crystal structures (computed, ±0.7 kcal/mol per atom)

Na3Mn2C2P2O14
Space group P2_1 (No. 4), 46 atoms in the conventional cell
Cell: a = 10.224 Å, b = 6.251 Å, c = 10.397 Å, β = 119.03 °
Na ×2 at 0.4949 0.9993 0.2248; neighbours 7 O at 2.16–2.87 Å
Na ×2 at 0.4683 0.4875 0.2209; neighbours 6 O at 2.17–2.75 Å
Na ×2 at 0.9790 0.4568 0.2380; neighbours 6 O at 2.27–2.63 Å
Mn ×2 at 0.3166 0.7644 0.3522; neighbours 6 O at 1.86–1.96 Å, 1 C at 2.36 Å
Mn ×2 at 0.8154 0.7452 0.3537; neighbours 6 O at 1.89–2.27 Å
P ×2 at 0.3248 0.2558 0.4337; neighbours 4 O at 1.53–1.54 Å
P ×2 at 0.8093 0.2419 0.4275; neighbours 4 O at 1.50–1.58 Å
C ×2 at 0.1402 0.7790 0.0991; neighbours 3 O at 1.20–1.33 Å, 1 Mn at 2.36 Å
C ×2 at 0.6564 0.7354 0.0817; neighbours 3 O at 1.24–1.32 Å
O ×2 at 0.9509 0.3000 0.0288; neighbours 1 C at 1.20 Å, 1 Na at 2.27 Å
O ×2 at 0.3999 0.2392 0.0542; neighbours 1 C at 1.24 Å, 2 Na at 2.16 Å
O ×2 at 0.2874 0.7635 0.1552; neighbours 1 C at 1.33 Å, 1 Mn at 1.92 Å, 2 Na at 2.37 Å
O ×2 at 0.8030 0.7437 0.1662; neighbours 1 C at 1.32 Å, 1 Mn at 1.89 Å, 1 Na at 2.39 Å
O ×2 at 0.1119 0.7687 0.2110; neighbours 1 C at 1.33 Å, 1 Mn at 1.89 Å, 1 Na at 2.47 Å
O ×2 at 0.5840 0.7247 0.1532; neighbours 1 C at 1.28 Å, 2 Na at 2.21–2.23 Å, 1 Mn at 2.27 Å
O ×2 at 0.3281 0.0671 0.3400; neighbours 1 P at 1.54 Å, 1 Mn at 1.90 Å, 1 Na at 2.55 Å
O ×2 at 0.3163 0.4561 0.3435; neighbours 1 P at 1.54 Å, 1 Mn at 1.93 Å, 1 Na at 2.45 Å
O ×2 at 0.7634 0.0450 0.3280; neighbours 1 P at 1.53 Å, 1 Mn at 1.93 Å, 1 Na at 2.43 Å
O ×2 at 0.8040 0.4326 0.3341; neighbours 1 P at 1.52 Å, 1 Mn at 1.96 Å, 1 Na at 2.44 Å
O ×2 at 0.6790 0.2751 0.4665; neighbours 1 P at 1.58 Å, 1 Mn at 1.86 Å, 2 Na at 2.75–2.87 Å
O ×2 at 0.5309 0.7564 0.4164; neighbours 1 P at 1.54 Å, 1 Mn at 1.96 Å, 2 Na at 2.39–2.47 Å
O ×2 at 0.1908 0.2449 0.4604; neighbours 1 P at 1.53 Å, 1 Mn at 1.96 Å, 1 Na at 2.63 Å
O ×2 at 0.0429 0.7154 0.4351; neighbours 1 P at 1.50 Å, 1 Mn at 2.06 Å, 1 Na at 2.44 Å
Volume 290.5 Å³ per formula unit, formation energy -1113 kcal/mol

NaMnCPO7
Space group P1 (No. 1), 44 atoms in the conventional cell
Cell: a = 7.634 Å, b = 8.106 Å, c = 10.187 Å, α = 105.20 °, β = 108.52 °, γ = 101.15 °
Na ×1 at 0.4780 0.5073 0.2288; neighbours 7 O at 2.25–2.84 Å
Na ×1 at 0.2598 0.7589 0.1365; neighbours 4 O at 2.19–2.47 Å
Na ×1 at 0.5387 0.4552 0.7725; neighbours 7 O at 2.26–2.67 Å
Na ×1 at 0.0294 0.9755 0.7853; neighbours 7 O at 2.27–2.85 Å
Mn ×1 at 0.4087 0.1710 0.3483; neighbours 6 O at 1.88–1.91 Å, 1 C at 2.36 Å
Mn ×1 at 0.9112 0.6697 0.3497; neighbours 6 O at 1.87–1.91 Å, 1 C at 2.34 Å
Mn ×1 at 0.0858 0.3284 0.6514; neighbours 6 O at 1.86–1.92 Å, 1 C at 2.34 Å
Mn ×1 at 0.5824 0.8301 0.6575; neighbours 6 O at 1.86–1.93 Å, 1 C at 2.35 Å
P ×1 at 0.2352 0.4815 0.4342; neighbours 4 O at 1.52–1.54 Å
P ×1 at 0.7345 0.9801 0.4383; neighbours 4 O at 1.53 Å
P ×1 at 0.2600 0.0171 0.5636; neighbours 4 O at 1.52–1.55 Å
P ×1 at 0.7614 0.5167 0.5685; neighbours 4 O at 1.52–1.54 Å
C ×1 at 0.3614 0.1163 0.0987; neighbours 3 O at 1.21–1.33 Å, 1 Mn at 2.36 Å
C ×1 at 0.8512 0.6038 0.0987; neighbours 3 O at 1.21–1.33 Å, 1 Mn at 2.34 Å
C ×1 at 0.1610 0.4100 0.9059; neighbours 3 O at 1.23–1.31 Å, 1 Mn at 2.34 Å
C ×1 at 0.6281 0.8883 0.9064; neighbours 3 O at 1.20–1.34 Å, 1 Mn at 2.35 Å
O ×1 at 0.6474 0.9128 0.0322; neighbours 1 C at 1.20 Å
O ×1 at 0.2005 0.4587 0.0393; neighbours 1 C at 1.23 Å, 2 Na at 2.25–2.27 Å
O ×1 at 0.7366 0.5256 0.1519; neighbours 1 C at 1.31 Å, 1 Mn at 1.91 Å, 1 Na at 2.34 Å
O ×1 at 0.2455 0.0287 0.1475; neighbours 1 C at 1.33 Å, 1 Mn at 1.91 Å, 1 Na at 2.19 Å
O ×1 at 0.5144 0.2298 0.2142; neighbours 1 C at 1.32 Å, 1 Mn at 1.91 Å, 1 Na at 2.29 Å
O ×1 at 0.0072 0.7211 0.2110; neighbours 1 C at 1.33 Å, 1 Mn at 1.88 Å, 1 Na at 2.28 Å
O ×1 at 0.0338 0.4924 0.3573; neighbours 1 P at 1.52 Å, 1 Mn at 1.87 Å
O ×1 at 0.2748 0.3400 0.3219; neighbours 1 P at 1.54 Å, 1 Mn at 1.89 Å, 1 Na at 2.44 Å
O ×1 at 0.5300 0.9878 0.3557; neighbours 1 P at 1.54 Å, 1 Mn at 1.90 Å, 1 Na at 2.47 Å
O ×1 at 0.7562 0.8248 0.3260; neighbours 1 P at 1.54 Å, 1 Mn at 1.89 Å, 1 Na at 2.71 Å
O ×1 at 0.2442 0.0637 0.4260; neighbours 1 P at 1.52 Å, 1 Mn at 1.88 Å
O ×1 at 0.8884 0.1576 0.4793; neighbours 1 P at 1.53 Å, 1 Mn at 1.87 Å
O ×1 at 0.3906 0.6596 0.4755; neighbours 1 P at 1.54 Å, 1 Mn at 1.91 Å, 1 Na at 2.84 Å
O ×1 at 0.7461 0.5635 0.4308; neighbours 1 P at 1.52 Å, 1 Mn at 1.90 Å, 1 Na at 2.26 Å
O ×1 at 0.2525 0.4290 0.5702; neighbours 1 P at 1.53 Å, 1 Mn at 1.90 Å, 1 Na at 2.41 Å
O ×1 at 0.1021 0.8426 0.5261; neighbours 1 P at 1.54 Å, 1 Mn at 1.88 Å, 1 Na at 2.85 Å
O ×1 at 0.6032 0.3407 0.5286; neighbours 1 P at 1.54 Å, 1 Mn at 1.90 Å, 1 Na at 2.65 Å
O ×1 at 0.7526 0.9379 0.5788; neighbours 1 P at 1.53 Å, 1 Mn at 1.92 Å, 1 Na at 2.36 Å
O ×1 at 0.4608 0.0072 0.6452; neighbours 1 P at 1.52 Å, 1 Mn at 1.86 Å
O ×1 at 0.2317 0.1672 0.6776; neighbours 1 P at 1.55 Å, 1 Mn at 1.89 Å, 2 Na at 2.65–2.67 Å
O ×1 at 0.9627 0.5054 0.6477; neighbours 1 P at 1.52 Å, 1 Mn at 1.86 Å
O ×1 at 0.7321 0.6659 0.6814; neighbours 1 P at 1.54 Å, 1 Mn at 1.93 Å, 2 Na at 2.59–2.73 Å
O ×1 at 0.0079 0.2820 0.8035; neighbours 1 C at 1.31 Å, 1 Mn at 1.92 Å, 1 Na at 2.48 Å
O ×1 at 0.4793 0.7663 0.7871; neighbours 1 C at 1.34 Å, 1 Mn at 1.87 Å, 1 Na at 2.62 Å
O ×1 at 0.2668 0.4830 0.8449; neighbours 1 C at 1.31 Å, 1 Mn at 1.92 Å, 1 Na at 2.44 Å
O ×1 at 0.7467 0.9715 0.8559; neighbours 1 C at 1.33 Å, 1 Mn at 1.89 Å, 1 Na at 2.48 Å
O ×1 at 0.3274 0.0981 0.9704; neighbours 1 C at 1.21 Å, 1 Na at 2.27 Å
O ×1 at 0.8238 0.5754 0.9697; neighbours 1 C at 1.21 Å, 1 Na at 2.26 Å
Volume 137.5 Å³ per formula unit, formation energy -508 kcal/mol

Na3Mn2C2P2O14
Space group P1 (No. 1), 46 atoms in the conventional cell
Cell: a = 8.155 Å, b = 8.221 Å, c = 10.154 Å, α = 107.65 °, β = 107.73 °, γ = 103.49 °
Na ×1 at 0.7438 0.7336 0.2292; neighbours 7 O at 2.24–2.75 Å
Na ×1 at 0.4587 0.0206 0.2386; neighbours 7 O at 2.24–2.88 Å
Na ×1 at 0.9743 0.4809 0.2332; neighbours 7 O at 2.24–2.96 Å
Na ×1 at 0.5193 0.0072 0.7614; neighbours 7 O at 2.24–2.67 Å
Na ×1 at 0.2381 0.3009 0.7558; neighbours 6 O at 2.22–2.65 Å
Na ×1 at 0.7731 0.7711 0.7782; neighbours 7 O at 2.24–2.96 Å
Mn ×1 at 0.9447 0.1867 0.3474; neighbours 6 O at 1.92–2.15 Å, 1 C at 2.38 Å
Mn ×1 at 0.4431 0.6875 0.3510; neighbours 6 O at 1.88–1.92 Å, 1 C at 2.36 Å
Mn ×1 at 0.5639 0.3100 0.6516; neighbours 6 O at 1.92–2.14 Å, 1 C at 2.37 Å
Mn ×1 at 0.0624 0.8074 0.6515; neighbours 6 O at 1.87–1.92 Å, 1 C at 2.37 Å
P ×1 at 0.1938 0.9332 0.4218; neighbours 4 O at 1.50–1.57 Å
P ×1 at 0.7012 0.4535 0.4310; neighbours 4 O at 1.50–1.55 Å
P ×1 at 0.3049 0.5670 0.5791; neighbours 4 O at 1.51–1.57 Å
P ×1 at 0.8022 0.0415 0.5672; neighbours 4 O at 1.50–1.55 Å
C ×1 at 0.7668 0.0249 0.0819; neighbours 3 O at 1.23–1.31 Å, 1 Mn at 2.38 Å
C ×1 at 0.2712 0.4960 0.0926; neighbours 3 O at 1.21–1.33 Å, 1 Mn at 2.36 Å
C ×1 at 0.7294 0.4724 0.9165; neighbours 3 O at 1.23–1.32 Å, 1 Mn at 2.37 Å
C ×1 at 0.2354 0.9999 0.9111; neighbours 3 O at 1.21–1.33 Å, 1 Mn at 2.37 Å
O ×1 at 0.3352 0.0907 0.0430; neighbours 1 C at 1.21 Å, 1 Na at 2.24 Å
O ×1 at 0.8120 0.5552 0.0545; neighbours 1 C at 1.23 Å, 2 Na at 2.24 Å
O ×1 at 0.4138 0.6501 0.1479; neighbours 1 C at 1.33 Å, 1 Mn at 1.92 Å, 2 Na at 2.42–2.80 Å
O ×1 at 0.9174 0.1696 0.1485; neighbours 1 C at 1.31 Å, 1 Mn at 1.92 Å, 1 Na at 2.32 Å
O ×1 at 0.7181 0.9810 0.1816; neighbours 1 C at 1.31 Å, 1 Mn at 2.01 Å, 2 Na at 2.27–2.42 Å
O ×1 at 0.2420 0.4720 0.2080; neighbours 1 C at 1.33 Å, 1 Mn at 1.89 Å, 1 Na at 2.29 Å
O ×1 at 0.2836 0.8234 0.3315; neighbours 1 P at 1.55 Å, 1 Mn at 1.91 Å, 2 Na at 2.50–2.96 Å
O ×1 at 0.0751 0.9969 0.3188; neighbours 1 P at 1.50 Å, 1 Mn at 2.08 Å, 1 Na at 2.72 Å
O ×1 at 0.7686 0.3439 0.3255; neighbours 1 P at 1.50 Å, 1 Mn at 2.15 Å, 2 Na at 2.38–2.88 Å
O ×1 at 0.6062 0.5595 0.3502; neighbours 1 P at 1.55 Å, 1 Mn at 1.88 Å, 1 Na at 2.44 Å
O ×1 at 0.1451 0.4230 0.4359; neighbours 1 P at 1.52 Å, 1 Mn at 1.95 Å, 1 Na at 2.36 Å
O ×1 at 0.5676 0.3259 0.4673; neighbours 1 P at 1.54 Å, 1 Mn at 1.92 Å, 1 Na at 2.58 Å
O ×1 at 0.0666 0.7991 0.4619; neighbours 1 P at 1.57 Å, 1 Mn at 1.92 Å, 2 Na at 2.67–2.75 Å
O ×1 at 0.6475 0.9048 0.4115; neighbours 1 P at 1.55 Å, 1 Mn at 1.92 Å, 2 Na at 2.42–2.53 Å
O ×1 at 0.3412 0.0893 0.5680; neighbours 1 P at 1.53 Å, 1 Mn at 1.97 Å, 2 Na at 2.44–2.65 Å
O ×1 at 0.4423 0.6913 0.5386; neighbours 1 P at 1.57 Å, 1 Mn at 1.90 Å, 2 Na at 2.66–2.80 Å
O ×1 at 0.9413 0.1684 0.5343; neighbours 1 P at 1.54 Å, 1 Mn at 1.96 Å, 1 Na at 2.46 Å
O ×1 at 0.8604 0.5916 0.5826; neighbours 1 P at 1.54 Å, 1 Mn at 1.88 Å, 1 Na at 2.49 Å
O ×1 at 0.2409 0.6989 0.6789; neighbours 1 P at 1.55 Å, 1 Mn at 1.87 Å, 1 Na at 2.67 Å
O ×1 at 0.4094 0.4868 0.6760; neighbours 1 P at 1.51 Å, 1 Mn at 2.14 Å, 2 Na at 2.32–2.96 Å
O ×1 at 0.7213 0.1405 0.6659; neighbours 1 P at 1.50 Å, 1 Mn at 2.11 Å, 1 Na at 2.37 Å
O ×1 at 0.8963 0.9361 0.6486; neighbours 1 P at 1.54 Å, 1 Mn at 1.90 Å, 1 Na at 2.42 Å
O ×1 at 0.7760 0.5174 0.8172; neighbours 1 C at 1.30 Å, 1 Mn at 1.96 Å, 1 Na at 2.24 Å
O ×1 at 0.2572 0.0338 0.7960; neighbours 1 C at 1.33 Å, 1 Mn at 1.92 Å, 2 Na at 2.32–2.38 Å
O ×1 at 0.5789 0.3251 0.8490; neighbours 1 C at 1.32 Å, 1 Mn at 1.93 Å, 2 Na at 2.36–2.59 Å
O ×1 at 0.0917 0.8483 0.8546; neighbours 1 C at 1.32 Å, 1 Mn at 1.91 Å, 1 Na at 2.34 Å
O ×1 at 0.6838 0.9400 0.9440; neighbours 1 C at 1.23 Å, 2 Na at 2.24–2.26 Å
O ×1 at 0.1820 0.3953 0.9610; neighbours 1 C at 1.21 Å, 1 Na at 2.22 Å
Volume 288.4 Å³ per formula unit, formation energy -1116 kcal/mol

Na5Mn2C4PO16
Space group P1 (No. 1), 56 atoms in the conventional cell
Cell: a = 9.472 Å, b = 9.588 Å, c = 9.649 Å, α = 118.93 °, β = 117.62 °, γ = 91.19 °
Na ×1 at 0.9482 0.5471 0.8454; neighbours 6 O at 2.22–2.85 Å
Na ×1 at 0.3397 0.0884 0.2563; neighbours 6 O at 2.26–2.40 Å
Na ×1 at 0.4341 0.7807 0.3480; neighbours 8 O at 2.30–3.03 Å
Na ×1 at 0.7742 0.9132 0.3555; neighbours 6 O at 2.32–2.53 Å
Na ×1 at 0.9181 0.0905 0.1457; neighbours 8 O at 2.31–2.93 Å
Na ×1 at 0.0783 0.9147 0.8173; neighbours 7 O at 2.37–2.77 Å
Na ×1 at 0.2153 0.0891 0.6558; neighbours 6 O at 2.23–2.62 Å
Na ×1 at 0.6020 0.2577 0.6870; neighbours 7 O at 2.35–2.82 Å
Na ×1 at 0.6609 0.9170 0.7457; neighbours 6 O at 2.27–2.46 Å
Na ×1 at 0.0577 0.4276 0.1456; neighbours 6 O at 2.28–2.72 Å
Mn ×1 at 0.5006 0.0000 0.0010; neighbours 6 O at 2.14–2.19 Å
Mn ×1 at 0.0007 0.4979 0.4984; neighbours 6 O at 1.88–2.17 Å
Mn ×1 at 0.4970 0.5018 0.0010; neighbours 6 O at 1.90–2.20 Å
Mn ×1 at 0.5017 0.5008 0.5007; neighbours 6 O at 1.93–2.19 Å
P ×1 at 0.8784 0.1253 0.7495; neighbours 4 O at 1.53–1.56 Å
P ×1 at 0.1234 0.8736 0.2492; neighbours 4 O at 1.51–1.55 Å
C ×1 at 0.7189 0.2720 0.4184; neighbours 3 O at 1.27–1.30 Å
C ×1 at 0.2874 0.7106 0.9494; neighbours 3 O at 1.27–1.31 Å
C ×1 at 0.2695 0.3466 0.5516; neighbours 3 O at 1.26–1.31 Å
C ×1 at 0.6325 0.7012 0.9066; neighbours 3 O at 1.27–1.30 Å
C ×1 at 0.3663 0.3000 0.0936; neighbours 3 O at 1.26–1.29 Å
C ×1 at 0.7315 0.6506 0.4460; neighbours 3 O at 1.26–1.31 Å
C ×1 at 0.7099 0.2949 0.0541; neighbours 3 O at 1.27–1.31 Å
C ×1 at 0.2834 0.7262 0.5802; neighbours 3 O at 1.27–1.30 Å
O ×1 at 0.6000 0.2882 0.4484; neighbours 1 C at 1.28 Å, 1 Mn at 2.19 Å, 2 Na at 2.31–2.45 Å
O ×1 at 0.1481 0.6702 0.8028; neighbours 1 C at 1.27 Å, 1 Mn at 2.17 Å, 2 Na at 2.41–2.50 Å
O ×1 at 0.8508 0.4036 0.5303; neighbours 1 C at 1.30 Å, 1 Mn at 1.88 Å, 1 Na at 2.30 Å
O ×1 at 0.3907 0.8590 0.0639; neighbours 1 C at 1.27 Å, 1 Mn at 2.14 Å, 2 Na at 2.33–3.03 Å
O ×1 at 0.7101 0.1361 0.2878; neighbours 1 C at 1.27 Å, 1 Mn at 2.15 Å, 2 Na at 2.53–2.81 Å
O ×1 at 0.6913 0.0186 0.5885; neighbours 1 P at 1.56 Å, 4 Na at 2.27–2.48 Å
O ×1 at 0.8935 0.3113 0.8293; neighbours 1 P at 1.53 Å, 3 Na at 2.22–2.35 Å
O ×1 at 0.3205 0.5987 0.9904; neighbours 1 C at 1.31 Å, 1 Mn at 1.92 Å, 1 Na at 2.60 Å
O ×1 at 0.6567 0.8464 0.9373; neighbours 1 C at 1.27 Å, 1 Mn at 2.19 Å, 2 Na at 2.27–2.50 Å
O ×1 at 0.1140 0.3281 0.4981; neighbours 1 C at 1.29 Å, 1 Mn at 1.97 Å, 1 Na at 2.58 Å
O ×1 at 0.9272 0.0949 0.9077; neighbours 1 P at 1.55 Å, 4 Na at 2.30–2.66 Å
O ×1 at 0.9890 0.0662 0.6712; neighbours 1 P at 1.53 Å, 3 Na at 2.23–2.40 Å
O ×1 at 0.6288 0.6560 0.3082; neighbours 1 C at 1.26 Å, 1 Mn at 2.19 Å, 2 Na at 2.30–2.52 Å
O ×1 at 0.3760 0.4278 0.2379; neighbours 1 C at 1.29 Å, 1 Mn at 1.95 Å, 2 Na at 2.72–2.96 Å
O ×1 at 0.6173 0.6822 0.0225; neighbours 1 C at 1.28 Å, 1 Mn at 1.92 Å, 1 Na at 2.45 Å
O ×1 at 0.3135 0.3526 0.4442; neighbours 1 C at 1.31 Å, 1 Mn at 1.93 Å, 1 Na at 2.40 Å
O ×1 at 0.6900 0.6461 0.5557; neighbours 1 C at 1.31 Å, 1 Mn at 1.93 Å, 1 Na at 2.46 Å
O ×1 at 0.3756 0.3202 0.9756; neighbours 1 C at 1.28 Å, 1 Mn at 1.91 Å, 1 Na at 2.37 Å
O ×1 at 0.3711 0.3461 0.6930; neighbours 1 C at 1.26 Å, 1 Mn at 2.20 Å, 2 Na at 2.38–2.62 Å
O ×1 at 0.6249 0.5730 0.7640; neighbours 1 C at 1.30 Å, 1 Mn at 1.95 Å, 2 Na at 2.72–2.84 Å
O ×1 at 0.9994 0.8966 0.3158; neighbours 1 P at 1.55 Å, 3 Na at 2.33–2.93 Å
O ×1 at 0.0689 0.9046 0.0950; neighbours 1 P at 1.51 Å, 4 Na at 2.32–2.85 Å
O ×1 at 0.8838 0.6620 0.4911; neighbours 1 C at 1.28 Å, 1 Mn at 1.95 Å, 1 Na at 2.50 Å
O ×1 at 0.3451 0.1549 0.0629; neighbours 1 C at 1.26 Å, 1 Mn at 2.19 Å, 2 Na at 2.26–2.50 Å
O ×1 at 0.6746 0.4082 0.0168; neighbours 1 C at 1.31 Å, 1 Mn at 1.90 Å, 1 Na at 2.48 Å
O ×1 at 0.1027 0.6868 0.1756; neighbours 1 P at 1.54 Å, 3 Na at 2.36–2.65 Å
O ×1 at 0.3012 0.9854 0.4150; neighbours 1 P at 1.52 Å, 4 Na at 2.33–2.82 Å
O ×1 at 0.2917 0.8614 0.7116; neighbours 1 C at 1.27 Å, 1 Mn at 2.16 Å, 2 Na at 2.53–2.61 Å
O ×1 at 0.6068 0.1467 0.9420; neighbours 1 C at 1.27 Å, 1 Mn at 2.14 Å, 2 Na at 2.37–2.93 Å
O ×1 at 0.1528 0.5934 0.4685; neighbours 1 C at 1.30 Å, 1 Mn at 1.89 Å, 1 Na at 2.36 Å
O ×1 at 0.8521 0.3343 0.1972; neighbours 1 C at 1.27 Å, 1 Mn at 2.14 Å, 2 Na at 2.31–2.47 Å
O ×1 at 0.4022 0.7127 0.5498; neighbours 1 C at 1.28 Å, 1 Mn at 2.19 Å, 2 Na at 2.31–2.46 Å
Volume 322.3 Å³ per formula unit, formation energy -1251 kcal/mol

Na5Mn2C2P2O14
Space group P1 (No. 1), 25 atoms in the conventional cell
Cell: a = 5.133 Å, b = 6.476 Å, c = 8.976 Å, α = 85.14 °, β = 89.93 °, γ = 89.50 °
Na ×1 at 0.2199 0.2084 0.0913; neighbours 7 O at 2.26–2.86 Å
Na ×1 at 0.7568 0.5211 0.2546; neighbours 7 O at 2.31–2.79 Å
Na ×1 at 0.2426 0.4860 0.7449; neighbours 7 O at 2.20–2.81 Å
Na ×1 at 0.2512 0.9718 0.7401; neighbours 7 O at 2.23–2.73 Å
Na ×1 at 0.7585 0.7306 0.9280; neighbours 7 O at 2.31–2.84 Å
Mn ×1 at 0.2150 0.7764 0.3496; neighbours 6 O at 2.01–2.39 Å
Mn ×1 at 0.7796 0.2404 0.6483; neighbours 6 O at 1.87–2.42 Å
P ×1 at 0.3102 0.2664 0.4237; neighbours 4 O at 1.51–1.57 Å
P ×1 at 0.6931 0.7431 0.5818; neighbours 4 O at 1.50–1.57 Å
C ×1 at 0.2639 0.7516 0.0548; neighbours 3 O at 1.27–1.29 Å
C ×1 at 0.7282 0.2509 0.9308; neighbours 3 O at 1.25–1.33 Å
O ×1 at 0.7587 0.3140 0.0571; neighbours 1 C at 1.25 Å, 4 Na at 2.31–2.86 Å
O ×1 at 0.0448 0.7896 0.1175; neighbours 1 C at 1.29 Å, 1 Mn at 2.25 Å, 3 Na at 2.31–2.86 Å
O ×1 at 0.4738 0.7625 0.1291; neighbours 1 C at 1.27 Å, 2 Na at 2.34 Å, 1 Mn at 2.39 Å
O ×1 at 0.2740 0.0840 0.3325; neighbours 1 P at 1.51 Å, 1 Mn at 2.01 Å, 1 Na at 2.26 Å
O ×1 at 0.2319 0.4583 0.3241; neighbours 1 P at 1.52 Å, 1 Mn at 2.09 Å, 3 Na at 2.54–2.79 Å
O ×1 at 0.6053 0.2850 0.4660; neighbours 1 P at 1.57 Å, 1 Mn at 1.87 Å, 1 Na at 2.46 Å
O ×1 at 0.8288 0.7515 0.4328; neighbours 1 P at 1.50 Å, 1 Mn at 2.12 Å, 1 Na at 2.31 Å
O ×1 at 0.1619 0.2462 0.5732; neighbours 1 P at 1.54 Å, 1 Mn at 2.07 Å, 2 Na at 2.27–2.32 Å
O ×1 at 0.3961 0.7412 0.5674; neighbours 1 P at 1.53 Å, 1 Mn at 2.16 Å, 2 Na at 2.34–2.36 Å
O ×1 at 0.7762 0.5453 0.6846; neighbours 1 P at 1.57 Å, 1 Mn at 2.03 Å, 3 Na at 2.47–2.81 Å
O ×1 at 0.7671 0.9289 0.6741; neighbours 1 P at 1.57 Å, 1 Mn at 2.01 Å, 3 Na at 2.52–2.73 Å
O ×1 at 0.5071 0.2208 0.8698; neighbours 1 C at 1.28 Å, 3 Na at 2.38–2.47 Å, 1 Mn at 2.42 Å
O ×1 at 0.9354 0.2158 0.8477; neighbours 1 C at 1.33 Å, 1 Mn at 1.95 Å, 3 Na at 2.48–2.63 Å
O ×1 at 0.2683 0.7080 0.9172; neighbours 1 C at 1.29 Å, 4 Na at 2.20–2.62 Å
Volume 297.3 Å³ per formula unit, formation energy -1285 kcal/mol

Na2MnCPO7
Space group P1 (No. 1), 48 atoms in the conventional cell
Cell: a = 5.156 Å, b = 6.361 Å, c = 17.844 Å, α = 92.05 °, β = 90.24 °, γ = 90.53 °
Na ×1 at 0.7725 0.0220 0.8820; neighbours 7 O at 2.17–2.87 Å
Na ×1 at 0.7813 0.5440 0.8811; neighbours 7 O at 2.20–2.97 Å
Na ×1 at 0.2174 0.5003 0.6133; neighbours 6 O at 2.18–2.72 Å
Na ×1 at 0.2287 0.0117 0.6127; neighbours 7 O at 2.18–3.00 Å
Na ×1 at 0.7683 0.9763 0.3820; neighbours 7 O at 2.24–2.96 Å
Na ×1 at 0.7776 0.4902 0.3812; neighbours 7 O at 2.24–2.99 Å
Na ×1 at 0.2175 0.9804 0.1201; neighbours 7 O at 2.21–2.97 Å
Na ×1 at 0.8018 0.3062 0.0458; neighbours 7 O at 2.26–2.80 Å
Mn ×1 at 0.2369 0.2799 0.8238; neighbours 6 O at 1.92–2.39 Å
Mn ×1 at 0.7733 0.7635 0.6777; neighbours 6 O at 1.91–2.20 Å
Mn ×1 at 0.2268 0.2208 0.3211; neighbours 6 O at 1.89–2.23 Å
Mn ×1 at 0.7613 0.7132 0.1730; neighbours 6 O at 1.92–2.28 Å
P ×1 at 0.3103 0.7755 0.7864; neighbours 4 O at 1.52–1.56 Å
P ×1 at 0.7034 0.2673 0.7156; neighbours 4 O at 1.53–1.57 Å
P ×1 at 0.2922 0.7254 0.2830; neighbours 4 O at 1.51–1.57 Å
P ×1 at 0.6887 0.2150 0.2125; neighbours 4 O at 1.52–1.55 Å
C ×1 at 0.2935 0.2685 0.9665; neighbours 3 O at 1.24–1.33 Å
C ×1 at 0.7071 0.7475 0.5394; neighbours 3 O at 1.23–1.33 Å
C ×1 at 0.2925 0.2424 0.4596; neighbours 3 O at 1.24–1.32 Å
C ×1 at 0.6965 0.7508 0.0356; neighbours 3 O at 1.26–1.33 Å
O ×1 at 0.7177 0.7935 0.9677; neighbours 1 C at 1.26 Å, 2 Na at 2.17–2.20 Å
O ×1 at 0.0849 0.2832 0.9226; neighbours 1 C at 1.33 Å, 1 Mn at 1.93 Å, 3 Na at 2.39–2.64 Å
O ×1 at 0.5105 0.2880 0.9321; neighbours 1 C at 1.29 Å, 3 Na at 2.33–2.52 Å, 1 Mn at 2.39 Å
O ×1 at 0.2434 0.9751 0.8331; neighbours 1 P at 1.54 Å, 1 Mn at 1.95 Å, 2 Na at 2.60–2.87 Å
O ×1 at 0.2326 0.5859 0.8327; neighbours 1 P at 1.54 Å, 1 Mn at 1.95 Å, 2 Na at 2.50–2.97 Å
O ×1 at 0.6106 0.7710 0.7754; neighbours 1 P at 1.56 Å, 1 Mn at 1.94 Å, 2 Na at 2.57 Å
O ×1 at 0.8347 0.2722 0.7924; neighbours 1 P at 1.53 Å, 1 Mn at 2.15 Å, 2 Na at 2.32 Å
O ×1 at 0.1756 0.7705 0.7107; neighbours 1 P at 1.52 Å, 1 Mn at 2.15 Å, 2 Na at 2.38–2.41 Å
O ×1 at 0.4028 0.2720 0.7274; neighbours 1 P at 1.57 Å, 1 Mn at 1.92 Å, 2 Na at 2.72 Å
O ×1 at 0.7846 0.4560 0.6704; neighbours 1 P at 1.53 Å, 1 Mn at 1.96 Å, 1 Na at 2.47 Å
O ×1 at 0.7737 0.0693 0.6695; neighbours 1 P at 1.53 Å, 1 Mn at 1.96 Å, 2 Na at 2.58–3.00 Å
O ×1 at 0.5048 0.7496 0.5811; neighbours 1 C at 1.28 Å, 1 Mn at 2.20 Å, 2 Na at 2.25 Å
O ×1 at 0.9248 0.7549 0.5800; neighbours 1 C at 1.33 Å, 1 Mn at 1.91 Å, 2 Na at 2.31 Å
O ×1 at 0.2878 0.2499 0.5294; neighbours 1 C at 1.24 Å, 2 Na at 2.18 Å
O ×1 at 0.7127 0.7398 0.4704; neighbours 1 C at 1.23 Å, 2 Na at 2.24 Å
O ×1 at 0.0751 0.2382 0.4201; neighbours 1 C at 1.32 Å, 1 Mn at 1.93 Å, 2 Na at 2.35–2.37 Å
O ×1 at 0.4969 0.2377 0.4194; neighbours 1 C at 1.28 Å, 1 Mn at 2.23 Å, 2 Na at 2.27 Å
O ×1 at 0.2214 0.9163 0.3345; neighbours 1 P at 1.54 Å, 1 Mn at 1.96 Å, 2 Na at 2.52–2.96 Å
O ×1 at 0.2305 0.5292 0.3275; neighbours 1 P at 1.53 Å, 1 Mn at 1.96 Å, 2 Na at 2.54–2.99 Å
O ×1 at 0.5922 0.7338 0.2695; neighbours 1 P at 1.57 Å, 1 Mn at 1.93 Å, 2 Na at 2.64–2.74 Å
O ×1 at 0.8318 0.2241 0.2872; neighbours 1 P at 1.52 Å, 1 Mn at 2.12 Å, 2 Na at 2.36–2.37 Å
O ×1 at 0.1471 0.7282 0.2094; neighbours 1 P at 1.51 Å, 1 Mn at 2.09 Å, 1 Na at 2.33 Å
O ×1 at 0.3939 0.1919 0.2274; neighbours 1 P at 1.55 Å, 1 Mn at 1.89 Å, 1 Na at 2.47 Å
O ×1 at 0.7376 0.4094 0.1666; neighbours 1 P at 1.53 Å, 1 Mn at 1.93 Å, 1 Na at 2.26 Å
O ×1 at 0.7735 0.0281 0.1615; neighbours 1 P at 1.54 Å, 1 Mn at 2.02 Å, 3 Na at 2.43–2.97 Å
O ×1 at 0.4898 0.7446 0.0730; neighbours 1 C at 1.26 Å, 1 Na at 2.21 Å, 1 Mn at 2.28 Å
O ×1 at 0.9080 0.7022 0.0742; neighbours 1 C at 1.33 Å, 1 Mn at 1.92 Å, 2 Na at 2.49–2.60 Å
O ×1 at 0.2664 0.2368 0.0340; neighbours 1 C at 1.24 Å, 3 Na at 2.29–2.80 Å
Volume 146.2 Å³ per formula unit, formation energy -605 kcal/mol